# Relaxed crystal structures (calculated, from a machine-learned potential, ±0.05 eV per atom)

### Mg6YB
Space group Pm (No. 6), 8 atoms in the conventional cell
Cell: a = 6.868 Å, b = 3.437 Å, c = 7.653 Å, β = 107.44 °
Y ×1 at 0.7338 0.5000 0.5518; neighbours 2 B at 2.61 Å, 10 Mg at 3.15–3.68 Å, 2 Y at 3.44 Å
Mg ×1 at 0.9063 0.5000 0.2137; neighbours 2 B at 2.56 Å, 9 Mg at 3.04–3.44 Å, 1 Y at 3.15 Å
Mg ×1 at 0.4434 0.5000 0.1098; neighbours 2 B at 2.41 Å, 10 Mg at 2.94–3.44 Å, 1 Y at 3.37 Å
Mg ×1 at 0.2541 0.5000 0.6716; neighbours 9 Mg at 3.02–3.44 Å, 2 Y at 3.41–3.68 Å
Mg ×1 at 0.6230 0.0000 0.8861; neighbours 9 Mg at 2.94–3.44 Å, 2 Y at 3.35 Å
Mg ×1 at 0.0618 0.0000 0.9155; neighbours 10 Mg at 2.95–3.44 Å, 2 Y at 3.47 Å
Mg ×1 at 0.3143 0.0000 0.3682; neighbours 1 B at 2.67 Å, 9 Mg at 2.95–3.44 Å, 2 Y at 3.29 Å
B ×1 at 0.6634 0.0000 0.2832; neighbours 5 Mg at 2.41–2.67 Å, 2 Y at 2.61 Å
Volume 172.4 Å³ per formula unit, formation energy 0.72 eV per formula unit

---

### Mg14YB
Space group P1 (No. 1), 16 atoms in the conventional cell
Cell: a = 5.873 Å, b = 6.555 Å, c = 9.852 Å, α = 88.44 °, β = 86.32 °, γ = 71.01 °
Y ×1 at 0.2562 0.8846 0.1328; neighbours 1 B at 2.58 Å, 14 Mg at 3.13–3.78 Å
Mg ×1 at 0.4202 0.8637 0.5751; neighbours 11 Mg at 2.96–3.40 Å
Mg ×1 at 0.8653 0.9696 0.6574; neighbours 11 Mg at 3.05–3.52 Å
Mg ×1 at 0.3038 0.3895 0.1404; neighbours 1 B at 2.57 Å, 8 Mg at 2.89–3.42 Å, 2 Y at 3.16–3.41 Å
Mg ×1 at 0.4294 0.3662 0.6065; neighbours 11 Mg at 2.99–3.45 Å
Mg ×1 at 0.8221 0.4038 0.0822; neighbours 1 B at 2.46 Å, 8 Mg at 2.80–3.40 Å, 2 Y at 3.57–3.78 Å
Mg ×1 at 0.8946 0.4666 0.6311; neighbours 11 Mg at 2.87–3.32 Å
Mg ×1 at 0.0998 0.6777 0.3976; neighbours 1 B at 2.56 Å, 10 Mg at 3.02–3.35 Å, 1 Y at 3.13 Å
Mg ×1 at 0.0884 0.6338 0.8850; neighbours 9 Mg at 2.86–3.45 Å, 1 Y at 3.35 Å
Mg ×1 at 0.6511 0.5719 0.3408; neighbours 1 B at 2.61 Å, 10 Mg at 2.80–3.42 Å, 1 Y at 3.33 Å
Mg ×1 at 0.5617 0.6696 0.8521; neighbours 9 Mg at 2.86–3.52 Å, 1 Y at 3.28 Å
Mg ×1 at 0.1073 0.1872 0.3936; neighbours 10 Mg at 2.96–3.38 Å, 1 Y at 3.19 Å
Mg ×1 at 0.1911 0.1366 0.8476; neighbours 9 Mg at 3.13–3.37 Å, 1 Y at 3.20 Å
Mg ×1 at 0.6790 0.0474 0.3008; neighbours 1 B at 2.52 Å, 9 Mg at 3.03–3.42 Å, 2 Y at 3.52 Å
Mg ×1 at 0.7143 0.0156 0.9911; neighbours 1 B at 2.60 Å, 8 Mg at 2.91–3.37 Å, 2 Y at 3.30–3.40 Å
B ×1 at 0.9157 0.7164 0.1659; neighbours 6 Mg at 2.46–2.61 Å, 1 Y at 2.58 Å
Volume 357.9 Å³ per formula unit, formation energy 1.31 eV per formula unit

---

### Mg6YB
Space group Amm2 (No. 38), 16 atoms in the conventional cell
Cell: a = 4.565 Å, b = 5.693 Å, c = 13.061 Å
Y ×2 at 0.0000 0.0000 0.1943; neighbours 2 B at 3.04 Å, 14 Mg at 3.09–3.85 Å, 2 Y at 4.56 Å
Mg ×4 at 0.0000 0.2518 0.4440; neighbours 1 B at 2.63 Å, 8 Mg at 2.83–3.37 Å, 2 Y at 3.56 Å
Mg ×4 at 0.5000 0.7405 0.0815; neighbours 2 B at 2.69 Å, 6 Mg at 2.74–3.28 Å, 2 Y at 3.09 Å
Mg ×2 at 0.5000 0.0000 0.3537; neighbours 8 Mg at 2.94–3.28 Å, 2 Y at 3.09 Å
Mg ×2 at 0.5000 0.5000 0.2883; neighbours 8 Mg at 2.97–3.37 Å, 4 Y at 3.85 Å
B ×2 at 0.0000 0.5000 0.1126; neighbours 6 Mg at 2.63–2.69 Å, 2 Y at 3.04 Å
Volume 169.7 Å³ per formula unit, formation energy 1.80 eV per formula unit

---

### Mg14YB
Space group P-6m2 (No. 187), 16 atoms in the conventional cell
Cell: a = 6.388 Å, c = 9.996 Å
Y ×1 at 0.0000 0.0000 0.0000; neighbours 12 Mg at 3.20–3.23 Å
Mg ×3 at 0.0157 0.5078 0.0000; neighbours 10 Mg at 3.04–3.34 Å, 2 Y at 3.20 Å
Mg ×3 at 0.9877 0.4939 0.5000; neighbours 10 Mg at 2.99–3.31 Å
Mg ×6 at 0.1586 0.8414 0.2714; neighbours 10 Mg at 2.99–3.35 Å, 1 Y at 3.23 Å
Mg ×2 at 0.6667 0.3333 0.2383; neighbours 12 Mg at 3.07–3.21 Å
B ×1 at 0.0000 0.0000 0.5000
Volume 353.2 Å³ per formula unit, formation energy 2.70 eV per formula unit
Same arrangement of atoms: Mg14NiB

---

### Mg6ZnB
Space group Amm2 (No. 38), 16 atoms in the conventional cell
Cell: a = 3.385 Å, b = 8.756 Å, c = 10.340 Å
Mg ×4 at 0.5000 0.1665 0.1457; neighbours 2 B at 2.55 Å, 10 Mg at 2.92–3.39 Å, 1 Zn at 2.98 Å
Mg ×2 at 0.5000 0.5000 0.3609; neighbours 2 B at 2.40 Å, 10 Mg at 2.87–3.38 Å
Mg ×4 at 0.0000 0.2595 0.9033; neighbours 1 B at 2.60 Å, 2 Zn at 2.70 Å, 9 Mg at 2.87–3.38 Å
Mg ×2 at 0.0000 0.5000 0.1198; neighbours 2 Zn at 2.86 Å, 10 Mg at 3.01–3.39 Å
Zn ×2 at 0.5000 0.5000 0.8969; neighbours 8 Mg at 2.70–2.98 Å
B ×2 at 0.0000 0.5000 0.5257; neighbours 8 Mg at 2.40–2.60 Å
Volume 153.2 Å³ per formula unit, formation energy 1.46 eV per formula unit

---

### Mg14ZnB
Space group P1 (No. 1), 16 atoms in the conventional cell
Cell: a = 5.885 Å, b = 5.900 Å, c = 11.083 Å, α = 90.16 °, β = 99.89 °, γ = 114.91 °
Mg ×1 at 0.1346 0.4005 0.1577; neighbours 10 Mg at 3.04–3.18 Å, 2 Zn at 3.16–3.18 Å
Mg ×1 at 0.3396 0.4389 0.6225; neighbours 1 B at 2.41 Å, 10 Mg at 2.85–3.51 Å
Mg ×1 at 0.6035 0.3879 0.0832; neighbours 10 Mg at 2.97–3.37 Å, 2 Zn at 3.02–3.06 Å
Mg ×1 at 0.7390 0.1314 0.6405; neighbours 1 B at 2.35 Å, 8 Mg at 3.05–3.51 Å
Mg ×1 at 0.1188 0.8905 0.0823; neighbours 2 Zn at 2.95–3.13 Å, 10 Mg at 3.00–3.37 Å
Mg ×1 at 0.1012 0.8041 0.5846; neighbours 1 B at 2.48 Å, 8 Mg at 2.95–3.51 Å
Mg ×1 at 0.9504 0.2043 0.3971; neighbours 10 Mg at 2.95–3.44 Å, 1 Zn at 3.08 Å
Mg ×1 at 0.7805 0.0976 0.9169; neighbours 1 B at 2.44 Å, 10 Mg at 2.93–3.30 Å, 1 Zn at 2.96 Å
Mg ×1 at 0.4703 0.7245 0.3968; neighbours 10 Mg at 2.95–3.42 Å, 1 Zn at 3.08 Å
Mg ×1 at 0.2677 0.5844 0.8985; neighbours 1 B at 2.34 Å, 10 Mg at 3.03–3.32 Å, 1 Zn at 3.24 Å
Mg ×1 at 0.9266 0.6987 0.3127; neighbours 1 Zn at 2.90 Å, 10 Mg at 2.97–3.21 Å
Mg ×1 at 0.7591 0.6198 0.8243; neighbours 1 B at 2.56 Å, 11 Mg at 2.85–3.51 Å
Mg ×1 at 0.4424 0.2071 0.3568; neighbours 11 Mg at 2.95–3.49 Å
Mg ×1 at 0.2755 0.0831 0.8291; neighbours 1 B at 2.47 Å, 10 Mg at 2.93–3.26 Å
Zn ×1 at 0.6307 0.9037 0.1512; neighbours 11 Mg at 2.90–3.24 Å
B ×1 at 0.4602 0.8235 0.7457; neighbours 7 Mg at 2.34–2.56 Å
Volume 342.6 Å³ per formula unit, formation energy 1.95 eV per formula unit

---

### Mg6ZrB
Space group Pm (No. 6), 8 atoms in the conventional cell
Cell: a = 5.496 Å, b = 4.607 Å, c = 6.426 Å, β = 105.29 °
Mg ×1 at 0.2231 0.0000 0.9504; neighbours 8 Mg at 2.94–3.34 Å, 2 Zr at 3.14–3.44 Å
Mg ×1 at 0.6650 0.0000 0.7367; neighbours 1 B at 2.48 Å, 8 Mg at 2.85–3.10 Å, 2 Zr at 3.35–3.58 Å
Mg ×1 at 0.3792 0.5000 0.2425; neighbours 2 B at 2.66 Å, 7 Mg at 2.76–3.36 Å, 2 Zr at 3.11 Å
Mg ×1 at 0.8381 0.5000 0.0641; neighbours 9 Mg at 2.89–3.34 Å, 2 Zr at 3.19 Å
Mg ×1 at 0.3499 0.5000 0.7133; neighbours 9 Mg at 2.75–3.36 Å, 2 Zr at 3.16 Å
Mg ×1 at 0.8337 0.5000 0.5546; neighbours 7 Mg at 2.75–3.27 Å, 2 B at 2.77 Å, 2 Zr at 3.01 Å
Zr ×1 at 0.0867 0.0000 0.3956; neighbours 2 B at 2.47–3.06 Å, 12 Mg at 3.01–3.58 Å
B ×1 at 0.6243 0.0000 0.3428; neighbours 2 Zr at 2.47–3.06 Å, 5 Mg at 2.48–2.77 Å
Volume 156.9 Å³ per formula unit, formation energy 1.81 eV per formula unit

---

### Mg6ZrB
Space group Amm2 (No. 38), 16 atoms in the conventional cell
Cell: a = 3.946 Å, b = 8.226 Å, c = 9.966 Å
Mg ×4 at 0.5000 0.6840 0.1145; neighbours 2 B at 2.77 Å, 2 Zr at 3.03–3.51 Å, 9 Mg at 3.03–3.33 Å
Mg ×2 at 0.5000 0.5000 0.8171; neighbours 10 Mg at 2.82–3.33 Å
Mg ×4 at 0.0000 0.7370 0.8673; neighbours 1 B at 2.52 Å, 8 Mg at 2.82–3.27 Å, 2 Zr at 2.93 Å
Mg ×2 at 0.0000 0.5000 0.6043; neighbours 10 Mg at 2.90–3.27 Å, 2 Zr at 3.00 Å
Zr ×2 at 0.5000 0.5000 0.3775; neighbours 2 B at 2.42 Å, 10 Mg at 2.93–3.51 Å, 2 Zr at 3.95 Å
B ×2 at 0.0000 0.5000 0.2372; neighbours 2 Zr at 2.42 Å, 6 Mg at 2.52–2.77 Å
Volume 161.7 Å³ per formula unit, formation energy 1.15 eV per formula unit

# Relaxed crystal structure (±1.2 kcal/mol per atom)

### Mn3B4
Space group Immm (No. 71), 14 atoms in the conventional cell
Cell: a = 2.948 Å, b = 3.015 Å, c = 12.813 Å
Mn ×4 at 0.0000 0.5000 0.1872; neighbours 7 B at 2.16–2.20 Å, 10 Mn at 2.65–3.02 Å
Mn ×2 at 0.5000 0.5000 0.0000; neighbours 12 B at 2.28–2.35 Å, 8 Mn at 2.81–3.02 Å
B ×4 at 0.5000 0.5000 0.4331; neighbours 3 B at 1.71–1.75 Å, 6 Mn at 2.16–2.28 Å
B ×4 at 0.0000 0.5000 0.3589; neighbours 2 B at 1.75 Å, 7 Mn at 2.19–2.35 Å
Volume 56.9 Å³ per formula unit, formation energy −59 kcal/mol